Relaxed crystal structures (computed, ±1.2 kcal/mol per atom)

### CaGaSnH
Space group P3m1 (No. 156), 4 atoms in the conventional cell
Cell: a = 4.332 Å, c = 4.901 Å
Ca ×1 at 0.3333 0.6667 0.0054; neighbours 3 H at 2.51 Å, 3 Ga at 3.16 Å, 6 Sn at 3.32–3.70 Å
Ga ×1 at 0.0000 0.0000 0.6119; neighbours 1 H at 1.71 Å, 3 Sn at 2.63 Å, 3 Ca at 3.16 Å
Sn ×1 at 0.6667 0.3333 0.4493; neighbours 3 Ga at 2.63 Å, 6 Ca at 3.32–3.70 Å
H ×1 at 0.0000 0.0000 0.9603; neighbours 1 Ga at 1.71 Å, 3 Ca at 2.51 Å
Volume 79.7 Å³ per formula unit, formation energy -39 kcal/mol

### Ca2HgGa
Space group Amm2 (No. 38), 8 atoms in the conventional cell
Cell: a = 3.663 Å, b = 7.436 Å, c = 7.438 Å
Ca ×4 at 0.0000 0.2488 0.3747; neighbours 4 Ga at 3.20 Å, 4 Hg at 3.20 Å, 6 Ca at 3.66–3.74 Å
Ga ×2 at 0.5000 0.0000 0.1231; neighbours 8 Ca at 3.20 Å
Hg ×2 at 0.5000 0.0000 0.6259; neighbours 8 Ca at 3.20 Å
Volume 101.3 Å³ per formula unit, formation energy -47 kcal/mol

### Ca2HgGa
Space group Fm-3m (No. 225), 16 atoms in the conventional cell
Cell: a = 7.402 Å
Ca ×8 at 0.7500 0.2500 0.7500; neighbours 4 Ga at 3.21 Å, 4 Hg at 3.21 Å, 6 Ca at 3.70 Å
Ga ×4 at 0.0000 0.0000 0.0000; neighbours 8 Ca at 3.21 Å
Hg ×4 at 0.5000 0.0000 0.0000; neighbours 8 Ca at 3.21 Å
Volume 101.4 Å³ per formula unit, formation energy -47 kcal/mol

### CaLaGa2
Space group Amm2 (No. 38), 8 atoms in the conventional cell
Cell: a = 4.269 Å, b = 4.490 Å, c = 11.299 Å
Ca ×2 at 0.0000 0.0000 0.2349; neighbours 7 Ga at 3.20–3.30 Å, 6 La at 3.83–3.96 Å, 2 Ca at 4.27 Å
La ×2 at 0.5000 0.5000 0.0161; neighbours 7 Ga at 3.21–3.27 Å, 6 Ca at 3.83–3.96 Å, 4 La at 4.27–4.49 Å
Ga ×2 at 0.0000 0.0000 0.9432; neighbours 2 Ga at 2.64 Å, 4 La at 3.21 Å, 3 Ca at 3.25–3.30 Å
Ga ×2 at 0.5000 0.5000 0.3058; neighbours 2 Ga at 2.64 Å, 4 Ca at 3.20 Å, 3 La at 3.27 Å
Volume 108.3 Å³ per formula unit, formation energy -52 kcal/mol

### CaLaGaO4
Space group Pnma (No. 62), 28 atoms in the conventional cell
Cell: a = 11.789 Å, b = 6.838 Å, c = 5.334 Å
Ca ×4 at 0.5000 0.5000 0.5000; neighbours 6 O at 2.33–2.40 Å
La ×4 at 0.7204 0.2500 0.0117; neighbours 6 O at 2.36–2.51 Å
Ga ×4 at 0.4105 0.2500 0.9318; neighbours 4 O at 1.81–1.88 Å
O ×8 at 0.3386 0.4603 0.7702; neighbours 1 Ga at 1.88 Å, 2 La at 2.40–2.50 Å, 1 Ca at 2.40 Å
O ×4 at 0.4483 0.7500 0.2259; neighbours 1 Ga at 1.87 Å, 2 Ca at 2.33 Å, 1 La at 2.36 Å
O ×4 at 0.9091 0.2500 0.2288; neighbours 1 Ga at 1.81 Å, 2 Ca at 2.36 Å, 1 La at 2.51 Å
Volume 107.5 Å³ per formula unit, formation energy -509 kcal/mol

### CaLaGa3S6O
Space group P2_1 (No. 4), 24 atoms in the conventional cell
Cell: a = 6.019 Å, b = 9.271 Å, c = 9.266 Å, β = 90.04 °
Ca ×2 at 0.5129 0.3466 0.4054; neighbours 1 O at 2.66 Å, 7 S at 2.96–3.03 Å
La ×2 at 0.5119 0.6508 0.1000; neighbours 1 O at 2.50 Å, 7 S at 2.95–3.07 Å
Ga ×2 at 0.0003 0.5012 0.7443; neighbours 4 S at 2.24–2.27 Å
Ga ×2 at 0.0708 0.1269 0.6226; neighbours 1 O at 1.89 Å, 3 S at 2.20–2.28 Å
Ga ×2 at 0.0714 0.8729 0.8765; neighbours 1 O at 1.88 Å, 3 S at 2.20–2.28 Å
S ×2 at 0.7060 0.1334 0.6156; neighbours 1 Ga at 2.20 Å, 1 La at 2.95 Å, 2 Ca at 2.97–3.01 Å
S ×2 at 0.7061 0.8629 0.8855; neighbours 1 Ga at 2.20 Å, 2 La at 2.98–3.03 Å, 1 Ca at 3.00 Å
S ×2 at 0.7488 0.1677 0.1843; neighbours 2 Ga at 2.26 Å, 1 Ca at 2.99 Å, 1 La at 3.07 Å
S ×2 at 0.7469 0.8344 0.3193; neighbours 2 Ga at 2.25–2.28 Å, 1 Ca at 3.00 Å, 1 La at 3.00 Å
S ×2 at 0.2540 0.0664 0.4190; neighbours 2 Ga at 2.24–2.26 Å, 2 Ca at 2.96–3.03 Å
S ×2 at 0.2493 0.9313 0.0859; neighbours 2 Ga at 2.27 Å, 2 La at 3.03–3.05 Å
O ×2 at 0.7824 0.5054 0.2436; neighbours 2 Ga at 1.88–1.89 Å, 1 La at 2.50 Å, 1 Ca at 2.66 Å
Volume 258.5 Å³ per formula unit, formation energy -476 kcal/mol

### CaLaGa3S7
Space group P2_1 (No. 4), 24 atoms in the conventional cell
Cell: a = 6.197 Å, b = 9.501 Å, c = 9.573 Å, β = 91.09 °
Ca ×2 at 0.9639 0.1448 0.4235; neighbours 7 S at 2.79–3.40 Å
La ×2 at 0.0040 0.8473 0.1020; neighbours 8 S at 2.88–3.18 Å
Ga ×2 at 0.5090 0.4984 0.2421; neighbours 4 S at 2.23–2.26 Å
Ga ×2 at 0.5456 0.6493 0.8994; neighbours 4 S at 2.21–2.30 Å
Ga ×2 at 0.5365 0.3530 0.5995; neighbours 4 S at 2.20–2.29 Å
S ×2 at 0.1819 0.3528 0.6095; neighbours 1 Ga at 2.20 Å, 2 Ca at 2.93–2.97 Å, 1 La at 3.01 Å
S ×2 at 0.1898 0.6432 0.8916; neighbours 1 Ga at 2.21 Å, 2 La at 3.04–3.06 Å, 1 Ca at 3.15 Å
S ×2 at 0.2960 0.0234 0.2716; neighbours 2 Ga at 2.27 Å, 1 Ca at 2.79 Å, 1 La at 2.93 Å
S ×2 at 0.2734 0.6636 0.3152; neighbours 2 Ga at 2.26–2.29 Å, 1 Ca at 2.93 Å, 1 La at 3.14 Å
S ×2 at 0.2707 0.3500 0.1444; neighbours 2 Ga at 2.23–2.26 Å, 1 La at 2.88 Å
S ×2 at 0.7541 0.5710 0.0856; neighbours 2 Ga at 2.26–2.30 Å, 2 La at 3.05–3.18 Å
S ×2 at 0.7267 0.4032 0.4048; neighbours 2 Ga at 2.23–2.27 Å, 2 Ca at 2.87–3.40 Å
Volume 281.8 Å³ per formula unit, formation energy -411 kcal/mol

### Li2CaGa
Space group Fm-3m (No. 225), 16 atoms in the conventional cell
Cell: a = 6.828 Å
Li ×8 at 0.7500 0.7500 0.2500; neighbours 4 Ga at 2.96 Å, 4 Ca at 2.96 Å
Ca ×4 at 0.5000 0.0000 0.0000; neighbours 8 Li at 2.96 Å, 6 Ga at 3.41 Å
Ga ×4 at 0.5000 0.5000 0.0000; neighbours 8 Li at 2.96 Å, 6 Ca at 3.41 Å
Volume 79.6 Å³ per formula unit, formation energy -19 kcal/mol


Relaxed crystal structures (±0.05 eV per atom)

### CaMg6Ga
Space group Amm2 (No. 38), 16 atoms in the conventional cell
Cell: a = 5.103 Å, b = 6.261 Å, c = 11.784 Å
Ca ×2; neighbours 2 Ga at 3.15 Å, 10 Mg at 3.20–3.37 Å
Mg ×4; neighbours 1 Ga at 3.09 Å, 8 Mg at 3.11–3.25 Å, 2 Ca at 3.30–3.37 Å
Mg ×4; neighbours 8 Mg at 3.09–3.50 Å, 2 Ga at 3.10 Å, 2 Ca at 3.23 Å
Mg ×2; neighbours 10 Mg at 3.15–3.50 Å, 2 Ca at 3.20 Å
Mg ×2; neighbours 10 Mg at 3.15–3.46 Å, 2 Ga at 3.22 Å
Ga ×2; neighbours 8 Mg at 3.09–3.22 Å, 2 Ca at 3.15 Å
Volume 188.3 Å³ per formula unit, formation energy -0.25 eV per formula unit

### Ca2MgGa
Space group Fm-3m (No. 225), 16 atoms in the conventional cell
Cell: a = 7.549 Å
Ca ×8; neighbours 4 Ga at 3.27 Å, 4 Mg at 3.27 Å, 6 Ca at 3.77 Å
Mg ×4; neighbours 8 Ca at 3.27 Å
Ga ×4; neighbours 8 Ca at 3.27 Å
Volume 107.6 Å³ per formula unit, formation energy -0.98 eV per formula unit

### CaMg14Ga
Space group P-6m2 (No. 187), 16 atoms in the conventional cell
Cell: a = 6.447 Å, c = 10.344 Å
Ca ×1; neighbours 12 Mg at 3.22–3.29 Å
Mg ×3; neighbours 10 Mg at 3.13–3.32 Å, 2 Ca at 3.22 Å
Mg ×3; neighbours 10 Mg at 3.09–3.30 Å, 2 Ga at 3.22 Å
Mg ×6; neighbours 1 Ga at 3.08 Å, 10 Mg at 3.09–3.28 Å, 1 Ca at 3.29 Å
Mg ×2; neighbours 12 Mg at 3.16–3.23 Å
Ga ×1; neighbours 12 Mg at 3.08–3.22 Å
Volume 372.3 Å³ per formula unit, formation energy 0.01 eV per formula unit

### Ca3Mn2Ga2O10
Space group P1 (No. 1), 17 atoms in the conventional cell
Cell: a = 5.310 Å, b = 5.595 Å, c = 7.745 Å, α = 109.26 °, β = 108.42 °, γ = 91.46 °
Ca ×1; neighbours 8 O at 2.32–2.96 Å
Ca ×1; neighbours 8 O at 2.23–2.90 Å
Ca ×1; neighbours 8 O at 2.21–2.89 Å
Mn ×1; neighbours 6 O at 1.82–2.11 Å
Mn ×1; neighbours 6 O at 1.82–2.13 Å
Ga ×1; neighbours 4 O at 1.81–1.87 Å
Ga ×1; neighbours 4 O at 1.80–1.87 Å
O ×1; neighbours 2 Ga at 1.80 Å, 1 Ca at 2.21 Å
O ×1; neighbours 2 Ga at 1.87 Å, 2 Ca at 2.26–2.32 Å
O ×1; neighbours 1 Ga at 1.85 Å, 1 Mn at 2.03 Å, 3 Ca at 2.33–2.89 Å
O ×1; neighbours 1 Mn at 1.84 Å, 1 Ga at 1.84 Å, 2 Ca at 2.46–2.90 Å
O ×1; neighbours 1 Ga at 1.86 Å, 1 Mn at 2.00 Å, 3 Ca at 2.27–2.96 Å
O ×1; neighbours 1 Ga at 1.81 Å, 1 Mn at 1.82 Å, 1 Ca at 2.23 Å
O ×1; neighbours 2 Mn at 1.83–2.13 Å, 3 Ca at 2.37–2.42 Å
O ×1; neighbours 2 Mn at 1.93–1.95 Å, 3 Ca at 2.40–2.46 Å
O ×1; neighbours 2 Mn at 1.82–2.11 Å, 3 Ca at 2.34–2.50 Å
O ×1; neighbours 2 Mn at 1.90–1.93 Å, 3 Ca at 2.41–2.53 Å
Volume 203.9 Å³ per formula unit, formation energy -41.72 eV per formula unit